## Crystal structures (computed, ±5 kJ/mol per atom)

### Gd4Co3B6
Space group R-3m (No. 166), 39 atoms in the conventional cell
Cell: a = 5.307 Å, c = 22.150 Å
Gd ×6 at 0.0000 0.0000 0.7444; neighbours 6 B at 2.65 Å, 7 Gd at 3.06–4.61 Å, 7 Co at 3.16–3.51 Å
Gd ×6 at 0.6667 0.3333 0.9231; neighbours 6 B at 2.66 Å, 8 Gd at 3.06–4.58 Å, 6 Co at 3.16–3.51 Å
Co ×3 at 0.0000 0.0000 0.0000; neighbours 2 Co at 2.48 Å, 12 Gd at 3.51 Å
Co ×6 at 0.0000 0.0000 0.8879; neighbours 6 B at 2.15 Å, 1 Co at 2.48 Å, 7 Gd at 3.16–3.18 Å
B ×18 at 0.9986 0.3333 0.8333; neighbours 3 B at 1.76–1.78 Å, 2 Co at 2.15 Å, 4 Gd at 2.65 Å
Volume 180.1 Å³ per formula unit, formation energy −486 kJ/mol

---

### CuNdO3
Space group Pnma (No. 62), 20 atoms in the conventional cell
Cell: a = 6.336 Å, b = 7.120 Å, c = 5.284 Å
Nd ×4 at 0.3966 0.2500 0.9750; neighbours 9 O at 2.37–3.19 Å
Cu ×4 at 0.5000 0.0000 0.5000; neighbours 4 O at 1.84–1.88 Å
O ×4 at 0.0320 0.2500 0.1063; neighbours 2 Cu at 1.88 Å, 3 Nd at 2.37–3.19 Å
O ×8 at 0.3444 0.5468 0.2125; neighbours 1 Cu at 1.84 Å, 3 Nd at 2.40–2.52 Å
Volume 59.6 Å³ per formula unit, formation energy −1087 kJ/mol

---

### KCaBi
Space group P4/nmm (No. 129), 6 atoms in the conventional cell, origin choice 2
Cell: a = 5.318 Å, c = 8.385 Å
K ×2 at 0.7500 0.7500 0.8661; neighbours 5 Bi at 3.54–3.98 Å, 4 Ca at 4.06 Å, 4 K at 4.38 Å
Ca ×2 at 0.7500 0.2500 0.5000; neighbours 4 Bi at 3.19 Å, 4 Ca at 3.76 Å, 4 K at 4.06 Å
Bi ×2 at 0.7500 0.7500 0.2888; neighbours 4 Ca at 3.19 Å, 5 K at 3.54–3.98 Å
Volume 118.6 Å³ per formula unit, formation energy −235 kJ/mol

## Crystal structures (±1.2 kcal/mol per atom)

TmPdIn2
Space group I4mm (No. 107), 80 atoms in the conventional cell
Cell: a = 13.514 Å, c = 9.022 Å
Tm ×2 at 0.0000 0.0000 0.5281; neighbours 4 Pd at 3.15 Å, 8 In at 3.22–3.28 Å, 5 Tm at 3.86–4.24 Å
Tm ×8 at 0.0000 0.7184 0.5979; neighbours 5 Pd at 3.01–3.86 Å, 9 In at 3.08–3.37 Å, 3 Tm at 3.86–4.02 Å
Tm ×8 at 0.7972 0.2028 0.1115; neighbours 4 Pd at 2.96–3.20 Å, 10 In at 3.13–3.66 Å, 3 Tm at 4.01–4.02 Å
Tm ×2 at 0.5000 0.5000 0.4983; neighbours 4 Pd at 2.90 Å, 8 In at 3.29 Å, 5 Tm at 4.01–4.24 Å
In ×16 at 0.8501 0.3578 0.3602; neighbours 3 Pd at 2.79–2.82 Å, 4 In at 2.97–3.41 Å, 4 Tm at 3.13–3.19 Å
In ×8 at 0.0000 0.8359 0.2689; neighbours 3 Pd at 2.75–2.84 Å, 5 Tm at 3.13–3.37 Å, 5 In at 3.14–3.41 Å
In ×8 at 0.1313 0.8687 0.7624; neighbours 3 Pd at 2.76–2.83 Å, 6 Tm at 3.08–3.45 Å, 4 In at 3.09–3.55 Å
In ×8 at 0.0000 0.6174 0.1230; neighbours 3 Pd at 2.71–2.76 Å, 6 In at 2.97–3.23 Å, 4 Tm at 3.36–3.66 Å
Pd ×4 at 0.0000 0.5000 0.3737; neighbours 8 In at 2.75–2.79 Å, 4 Tm at 3.58–3.86 Å
Pd ×8 at 0.0000 0.7866 0.9625; neighbours 6 In at 2.71–2.84 Å, 4 Tm at 2.90–3.42 Å
Pd ×8 at 0.8391 0.1609 0.4546; neighbours 5 In at 2.75–2.83 Å, 5 Tm at 2.96–3.20 Å
Volume 82.4 Å³ per formula unit, formation energy -74 kcal/mol
Same arrangement of atoms: LuPdIn2

Pb3Te
Space group P6_3/mmc (No. 194), 8 atoms in the conventional cell
Cell: a = 6.835 Å, c = 5.861 Å
Te ×2 at 0.6667 0.3333 0.2500; neighbours 12 Pb at 3.42–3.53 Å
Pb ×6 at 0.3342 0.1671 0.7500; neighbours 8 Pb at 3.41–3.54 Å, 4 Te at 3.42–3.53 Å
Volume 118.5 Å³ per formula unit, formation energy -1 kcal/mol
Same arrangement of atoms: Ni3Sb, Yb3Y, Cd3Ga, Ag3Ga

Sr2Pb
Space group Pnma (No. 62), 12 atoms in the conventional cell
Cell: a = 8.400 Å, b = 5.348 Å, c = 10.089 Å
Sr ×4 at 0.9785 0.2500 0.3192; neighbours 5 Pb at 3.49–3.92 Å, 10 Sr at 3.94–4.54 Å
Sr ×4 at 0.6553 0.7500 0.4270; neighbours 4 Pb at 3.32–3.42 Å, 8 Sr at 3.94–4.11 Å
Pb ×4 at 0.2492 0.2500 0.8920; neighbours 9 Sr at 3.32–3.92 Å
Volume 113.3 Å³ per formula unit, formation energy -47 kcal/mol